# Crystal structure (computed, ±0.7 kcal/mol per atom)

Li2BiF5
Space group I4 (No. 79), 16 atoms in the conventional cell
Cell: a = 7.094 Å, c = 5.009 Å
Li ×4 at 0.0000 0.5000 0.2767
Bi ×2 at 0.5000 0.5000 0.4699
F ×8 at 0.1894 0.4947 0.5263
F ×2 at 0.5000 0.5000 0.8748
Volume 126.1 Å³ per formula unit, formation energy -501 kcal/mol

* * *

# Crystal structures (±0.03 eV per atom)

### Na2LiBiF6
Space group Fm-3m (No. 225), 40 atoms in the conventional cell
Cell: a = 8.371 Å
Na ×8 at 0.2500 0.2500 0.2500
Li ×4 at 0.0000 0.0000 0.0000
Bi ×4 at 0.0000 0.5000 0.0000
F ×24 at 0.7640 0.0000 0.0000
Volume 146.7 Å³ per formula unit, formation energy -25.71 eV per formula unit

### MgBi2F12
Space group C2 (No. 5), 30 atoms in the conventional cell
Cell: a = 9.788 Å, b = 8.737 Å, c = 5.091 Å, β = 98.11 °
Mg ×2 at 0.5000 0.4388 0.5000
Bi ×4 at 0.2643 0.7525 0.7758
F ×4 at 0.6254 0.9119 0.3531
F ×4 at 0.3545 0.0910 0.1280
F ×4 at 0.1205 0.9109 0.8509
F ×4 at 0.8791 0.0910 0.6249
F ×4 at 0.3727 0.7503 0.1273
F ×4 at 0.6353 0.2729 0.4267
Volume 215.5 Å³ per formula unit, formation energy -32.66 eV per formula unit

### MgBiF6
Space group R-3 (No. 148), 24 atoms in the conventional cell
Cell: a = 5.197 Å, c = 14.281 Å
Mg ×3 at 0.6667 0.3333 0.8333
Bi ×3 at 0.0000 0.0000 0.0000
F ×18 at 0.3470 0.0365 0.9142
Volume 111.4 Å³ per formula unit, formation energy -20.63 eV per formula unit

### Bi3NF6
Space group Pbcm (No. 57), 40 atoms in the conventional cell
Cell: a = 5.785 Å, b = 5.648 Å, c = 18.414 Å
Bi ×8 at 0.7045 0.4909 0.5690
Bi ×4 at 0.2178 0.9658 0.2500
N ×4 at 0.5119 0.7500 0.5000
F ×4 at 0.0078 0.7500 0.5000
F ×4 at 0.6186 0.1192 0.2500
F ×8 at 0.0204 0.2675 0.3219
F ×8 at 0.6252 0.4596 0.1276
Volume 150.4 Å³ per formula unit, formation energy -17.97 eV per formula unit

### BiNF4
Space group P2_1/c (No. 14), 24 atoms in the conventional cell
Cell: a = 7.986 Å, b = 7.281 Å, c = 6.552 Å, β = 91.43 °
Bi ×4 at 0.6184 0.6625 0.7298
N ×4 at 0.1099 0.7046 0.8153
F ×4 at 0.4433 0.6823 0.0528
F ×4 at 0.7884 0.6912 0.0488
F ×4 at 0.6106 0.5643 0.3718
F ×4 at 0.1034 0.6148 0.3443
Volume 95.2 Å³ per formula unit, formation energy -6.66 eV per formula unit

### NaBiF6
Space group R-3 (No. 148), 24 atoms in the conventional cell
Cell: a = 5.258 Å, c = 15.242 Å
Na ×3 at 0.6667 0.3333 0.8333
Bi ×3 at 0.0000 0.0000 0.0000
F ×18 at 0.6996 0.6900 0.9244
Volume 121.6 Å³ per formula unit, formation energy -17.58 eV per formula unit